Crystal structures (calculated, ±3 kJ/mol per atom)

MgAu4Se4Cl4O12
Space group P1 (No. 1), 25 atoms in the conventional cell
Cell: a = 4.209 Å, b = 10.605 Å, c = 11.101 Å, α = 92.84 °, β = 98.19 °, γ = 96.36 °
Mg ×1 at 0.4531 0.1276 0.9840; neighbours 4 O at 1.92–2.08 Å
Au ×1 at 0.9221 0.6011 0.8052; neighbours 3 O at 1.97–2.01 Å, 1 Cl at 2.25 Å
Au ×1 at 0.8976 0.9296 0.1148; neighbours 2 O at 2.01–2.06 Å
Au ×1 at 0.1276 0.3877 0.1443; neighbours 3 O at 1.95–2.05 Å, 1 Cl at 2.24 Å
Au ×1 at 0.0295 0.0250 0.5279; neighbours 2 O at 1.96–2.01 Å, 2 Cl at 2.27–2.30 Å
Se ×1 at 0.2792 0.8901 0.7756; neighbours 3 O at 1.66–1.74 Å
Se ×1 at 0.8534 0.6515 0.0822; neighbours 3 O at 1.68–1.75 Å
Se ×1 at 0.0120 0.2962 0.8430; neighbours 3 O at 1.65–1.82 Å
Se ×1 at 0.8264 0.1676 0.2813; neighbours 3 O at 1.69–1.73 Å
Cl ×1 at 0.9913 0.4823 0.3115; neighbours 1 Au at 2.24 Å
Cl ×1 at 0.1903 0.5423 0.6540; neighbours 1 Au at 2.25 Å
Cl ×1 at 0.7765 0.2024 0.5584; neighbours 1 Au at 2.30 Å
Cl ×1 at 0.2799 0.8510 0.4934; neighbours 1 Au at 2.27 Å
O ×1 at 0.2929 0.9594 0.9140; neighbours 1 Se at 1.66 Å, 1 Mg at 1.92 Å
O ×1 at 0.2498 0.2970 0.9935; neighbours 1 Se at 1.82 Å, 1 Au at 2.05 Å, 1 Mg at 2.08 Å
O ×1 at 0.9384 0.7801 0.7640; neighbours 1 Se at 1.73 Å, 1 Au at 1.97 Å
O ×1 at 0.7280 0.1837 0.8651; neighbours 1 Se at 1.65 Å, 1 Mg at 1.95 Å
O ×1 at 0.8017 0.4225 0.8499; neighbours 1 Se at 1.69 Å, 1 Au at 2.01 Å
O ×1 at 0.1368 0.7783 0.0942; neighbours 1 Se at 1.68 Å, 1 Au at 2.01 Å
O ×1 at 0.6636 0.6481 0.9354; neighbours 1 Se at 1.71 Å, 1 Au at 2.01 Å
O ×1 at 0.1784 0.2314 0.2321; neighbours 1 Se at 1.73 Å, 1 Au at 1.98 Å
O ×1 at 0.0749 0.0069 0.7041; neighbours 1 Se at 1.74 Å, 1 Au at 1.96 Å
O ×1 at 0.1334 0.5455 0.0612; neighbours 1 Se at 1.75 Å, 1 Au at 1.95 Å
O ×1 at 0.6606 0.0850 0.1452; neighbours 1 Se at 1.72 Å, 1 Mg at 1.97 Å, 1 Au at 2.06 Å
O ×1 at 0.9884 0.0451 0.3478; neighbours 1 Se at 1.69 Å, 1 Au at 2.01 Å
Volume 486.4 Å³ per formula unit, formation energy -1674 kJ/mol

---

Li3Fe2P4O14
Space group P1 (No. 1), 92 atoms in the conventional cell
Cell: a = 9.632 Å, b = 9.672 Å, c = 10.976 Å, α = 90.01 °, β = 101.92 °, γ = 90.23 °
Li: neighbours 4 to 5 O at 1.76–2.43 Å
Fe: neighbours 5 to 6 O at 1.88–2.26 Å
P: neighbours 4 O at 1.46–1.61 Å
O: neighbours 1 to 2 P at 1.46–1.61 Å, 0 to 2 Li at 1.76–2.43 Å, 0 to 2 Fe at 1.88–2.26 Å
Volume 250.1 Å³ per formula unit, formation energy -5355 kJ/mol

---

MnPO4
Space group C2/c (No. 15), 24 atoms in the conventional cell
Cell: a = 5.242 Å, b = 7.662 Å, c = 6.430 Å, β = 95.03 °
Mn ×4 at 0.5000 0.5000 0.5000; neighbours 6 O at 1.86–2.29 Å
P ×4 at 0.5000 0.1527 0.2500; neighbours 4 O at 1.52–1.55 Å
O ×8 at 0.7413 0.0343 0.2656; neighbours 1 P at 1.55 Å, 2 Mn at 1.95–2.29 Å
O ×8 at 0.4972 0.7394 0.9475; neighbours 1 P at 1.52 Å, 1 Mn at 1.86 Å
Volume 64.3 Å³ per formula unit, formation energy -1367 kJ/mol

---

Ta2O5
Space group P1 (No. 1), 105 atoms in the conventional cell
Cell: a = 10.607 Å, b = 11.684 Å, c = 11.789 Å, α = 96.29 °, β = 90.14 °, γ = 91.37 °
Ta: neighbours 5 to 8 O at 1.80–2.49 Å
O: neighbours 2 to 4 Ta at 1.80–2.49 Å
Volume 96.8 Å³ per formula unit, formation energy -1932 kJ/mol